Crystal structure (computed, ±0.03 eV per atom)

### La2Ta2O9
Space group P-1 (No. 2), 13 atoms in the conventional cell
Cell: a = 3.890 Å, b = 6.664 Å, c = 7.977 Å, α = 69.09 °, β = 76.07 °, γ = 86.50 °
La ×2 at 0.6568 0.1877 0.6171
Ta ×2 at 0.9510 0.1958 0.0808
O ×2 at 0.9453 0.8474 0.1561
O ×2 at 0.4456 0.1626 0.0960
O ×1 at 0.0000 0.5000 0.0000
O ×2 at 0.8205 0.0860 0.3497
O ×2 at 0.1552 0.4448 0.4578
Volume 187.4 Å³ per formula unit, formation energy -41.28 eV per formula unit